# Relaxed crystal structure (computed, ±3 kJ/mol per atom)

Li6PClO5
Space group F-43m (No. 216), 52 atoms in the conventional cell
Cell: a = 8.169 Å
Li ×24 at 0.5000 0.7335 0.5000; neighbours 3 O at 1.91–1.93 Å, 2 Cl at 2.89 Å
P ×4 at 0.7500 0.2500 0.7500; neighbours 4 O at 1.54 Å
Cl ×4 at 0.7500 0.7500 0.7500; neighbours 12 Li at 2.89 Å
O ×16 at 0.6414 0.3586 0.8586; neighbours 1 P at 1.54 Å, 3 Li at 1.93 Å
O ×4 at 0.5000 0.5000 0.5000; neighbours 6 Li at 1.91 Å
Volume 136.3 Å³ per formula unit, formation energy −3093 kJ/mol